## Lowest-energy products of mixtures of solids, 0 K (computed, from a machine-learned potential)

HgI2 + Tc: no products of lower energy found
MgI2 + Ag: no products of lower energy found
2 TlBr + PBr5 = PBr3 + 2 TlBr2   -30 ± 7 kJ/mol
7 Si3N4 + 21 PrN = 2 Pr3Si6N11 + 3 Pr5Si3N9   -809 ± 130 kJ/mol
PdBr2 + AuBr3: no products of lower energy found
HfCl4 + PCl5: no products of lower energy found